## Crystal structure (computed, ±0.03 eV per atom)

SrO
Space group Fm-3m (No. 225), 8 atoms in the conventional cell
Cell: a = 5.139 Å
Sr ×4 at 0.0000 0.0000 0.0000; neighbours 6 O at 2.57 Å
O ×4 at 0.0000 0.0000 0.5000; neighbours 6 Sr at 2.57 Å
Volume 33.9 Å³ per formula unit, formation energy -6.15 eV per formula unit